# Crystal structure (calculated, machine-learned potential, ±0.05 eV per atom)

Rh2ZnIn
Space group Cm (No. 8), 8 atoms in the conventional cell
Cell: a = 9.645 Å, b = 2.940 Å, c = 4.498 Å, β = 109.53 °
Zn ×2 at 0.6359 0.5000 0.1981
In ×2 at 0.8666 0.5000 0.8058
Rh ×2 at 0.6186 0.0000 0.6894
Rh ×2 at 0.8787 0.0000 0.3067
Volume 60.1 Å³ per formula unit, formation energy -1.41 eV per formula unit